# Relaxed crystal structures (calculated, ±3 kJ/mol per atom)

Ce14Gd18O55
Space group P1 (No. 1), 87 atoms in the conventional cell
Cell: a = 9.341 Å, b = 9.401 Å, c = 15.337 Å, α = 90.01 °, β = 90.16 °, γ = 109.71 °
Ce: neighbours 6 to 8 O at 2.15–2.67 Å
Gd: neighbours 5 to 7 O at 2.15–2.48 Å
O: neighbours 0 to 4 Gd at 2.15–2.48 Å, 0 to 4 Ce at 2.15–2.67 Å
Volume 1267.9 Å³ per formula unit, formation energy -31492 kJ/mol

CdCu2SnS4
Space group I-42m (No. 121), 16 atoms in the conventional cell
Cell: a = 5.573 Å, c = 10.801 Å
Cd ×2 at 0.5000 0.5000 0.5000; neighbours 4 S at 2.52 Å
Cu ×4 at 0.0000 0.5000 0.7500; neighbours 4 S at 2.32 Å
Sn ×2 at 0.0000 0.0000 0.5000; neighbours 4 S at 2.40 Å
S ×8 at 0.2404 0.2404 0.6370; neighbours 2 Cu at 2.32 Å, 1 Sn at 2.40 Å, 1 Cd at 2.52 Å
Volume 167.7 Å³ per formula unit, formation energy -438 kJ/mol
Same arrangement of atoms: Cu2FeGeSe4, MgCu2GeS4, ZnCu2SnS4, Cu2HgSiTe4

---

# Relaxed crystal structure

AlMoW2O8
Space group P2/c (No. 13), 24 atoms in the conventional cell
Cell: a = 5.000 Å, b = 5.477 Å, c = 10.127 Å, β = 115.73 °
Al ×2 at 0.5000 0.6384 0.2500
Mo ×2 at 0.0000 0.3511 0.2500
W ×4 at 0.2124 0.1358 0.9926
O ×4 at 0.7524 0.3770 0.3686
O ×4 at 0.3207 0.8889 0.8917
O ×4 at 0.2813 0.6239 0.3631
O ×4 at 0.7829 0.8596 0.3719
Volume 124.9 Å³ per formula unit, formation energy -2623 kJ/mol